Crystal structures (computed, ±3 kJ/mol per atom)

### C
Space group Pnnm (No. 58), 120 atoms in the conventional cell
Cell: a = 9.970 Å, b = 14.345 Å, c = 9.066 Å
C ×8 at 0.1566 0.4669 0.4200; neighbours 3 C at 1.39–1.45 Å
C ×8 at 0.9391 0.9643 0.5869; neighbours 4 C at 1.51–1.59 Å
C ×8 at 0.9652 0.8727 0.6649; neighbours 3 C at 1.38–1.51 Å
C ×8 at 0.8132 0.9972 0.6647; neighbours 3 C at 1.38–1.52 Å
C ×8 at 0.2213 0.8185 0.9234; neighbours 3 C at 1.39–1.45 Å
C ×4 at 0.7783 0.8064 0.0000; neighbours 3 C at 1.39–1.45 Å
C ×4 at 0.6878 0.8799 0.0000; neighbours 3 C at 1.39–1.45 Å
C ×8 at 0.8601 0.7883 0.8711; neighbours 3 C at 1.40–1.45 Å
C ×8 at 0.6756 0.9388 0.8708; neighbours 3 C at 1.40–1.45 Å
C ×8 at 0.1034 0.7889 0.8432; neighbours 3 C at 1.39–1.45 Å
C ×8 at 0.7172 0.1057 0.8432; neighbours 3 C at 1.39–1.44 Å
C ×8 at 0.0905 0.8463 0.7134; neighbours 3 C at 1.38–1.47 Å
C ×8 at 0.7965 0.0874 0.7133; neighbours 3 C at 1.38–1.47 Å
C ×8 at 0.8492 0.8454 0.7472; neighbours 3 C at 1.40–1.45 Å
C ×8 at 0.7550 0.9221 0.7468; neighbours 3 C at 1.40–1.45 Å
C ×8 at 0.9903 0.7591 0.9200; neighbours 3 C at 1.39–1.45 Å
Volume 10.8 Å³ per formula unit, formation energy 40 kJ/mol

---

### Cs2LiCl3
Space group Cmcm (No. 63), 24 atoms in the conventional cell
Cell: a = 4.162 Å, b = 22.902 Å, c = 7.629 Å
Cs ×4 at 0.5000 0.5033 0.7500; neighbours 8 Cl at 3.43–3.52 Å
Cs ×4 at 0.5000 0.6776 0.2500; neighbours 8 Cl at 3.45–3.86 Å
Li ×4 at 0.0000 0.6485 0.7500; neighbours 4 Cl at 2.36–2.42 Å
Cl ×4 at 0.0000 0.7975 0.2500; neighbours 2 Li at 2.42 Å, 4 Cs at 3.45–3.86 Å
Cl ×8 at 0.0000 0.5884 0.4994; neighbours 1 Li at 2.36 Å, 6 Cs at 3.43–3.52 Å
Volume 181.8 Å³ per formula unit, formation energy -1298 kJ/mol

* * *

Polymorphs of Li2CoC2O6 (±7 meV/atom)

1) P2_1/c, 122.9 Å³ per formula unit, energy above the lowest 35 meV/atom
   Li: 4 to 5 O at 1.87–2.27 Å
   Co: 5 O at 1.98–2.17 Å
   C: 3 O at 1.26–1.30 Å
   O: 1 C at 1.26–1.30 Å, 0 to 1 Co at 1.98–2.17 Å, 1 to 2 Li at 1.87–2.27 Å
2) Fdd2, 116.8 Å³ per formula unit, energy above the lowest 0 meV/atom
   Li: 4 O at 1.94–2.08 Å
   Co: 6 O at 2.04–2.28 Å
   C: 3 O at 1.28 Å
   O: 1 C at 1.28 Å, 1 to 2 Li at 1.94–2.08 Å, 1 Co at 2.04–2.28 Å
3) P2_1, 127.1 Å³ per formula unit, energy above the lowest 42 meV/atom
   Li: 4 O at 1.88–2.48 Å
   Co: 5 to 6 O at 1.97–2.23 Å
   C: 3 O at 1.26–1.31 Å
   O: 1 C at 1.26–1.31 Å, 0 to 2 Li at 1.88–2.48 Å, 0 to 2 Co at 1.97–2.23 Å

* * *

Polymorphs of LiCo2C4O12 (±3 kcal/mol)

A) P2_1, 231.0 Å³ per formula unit, energy above the lowest 18.0 kcal/mol
   Li: 6 O at 1.90–2.46 Å
   Co: 5 to 6 O at 1.81–1.98 Å
   C: 3 O at 1.21–1.35 Å
   O: 1 C at 1.21–1.35 Å, 0 to 2 Co at 1.81–1.98 Å, 0 to 1 Li at 1.90–2.46 Å
B) P1, 224.5 Å³ per formula unit, energy above the lowest 0.0 kcal/mol
   Li: 4 O at 1.91–2.11 Å
   Co: 6 O at 1.79–1.95 Å, 0 to 1 C at 2.24 Å
   C: 3 O at 1.24–1.32 Å, 0 to 1 Co at 2.24 Å
   O: 1 C at 1.24–1.32 Å, 1 Co at 1.79–1.95 Å, 0 to 1 Li at 1.91–2.11 Å

* * *

Polymorphs of CoH32C8N2S4O10 (±9 kcal/mol)

1) P2_1/c, 495.6 Å³ per formula unit, relative energy 0.0 kcal/mol; a = 9.890 Å, b = 10.502 Å, c = 11.540 Å, β = 124.2 °
   Co: 4 O at 2.11–2.12 Å, 2 S at 2.48 Å
   H: 0 to 1 O at 0.98 Å, 0 to 1 C at 1.09 Å
   C: 3 H at 1.09 Å, 1 N at 1.49 Å
   S: 1 S at 2.02 Å, 0 to 1 Co at 2.48 Å, 0 to 3 O at 1.46–1.48 Å
   N: 4 C at 1.49 Å
   O: 0 to 1 S at 1.46–1.48 Å, 0 to 2 H at 0.98 Å, 0 to 1 Co at 2.11–2.12 Å
2) P2_1, 611.4 Å³ per formula unit, relative energy 296.9 kcal/mol; a = 9.979 Å, b = 11.010 Å, c = 11.625 Å, β = 106.8 °
   Co: 2 O at 1.78–1.84 Å, 2 S at 2.07–2.20 Å
   H: 0 to 1 C at 1.09 Å, 0 to 1 O at 0.97–1.00 Å, 0 to 1 S at 1.35–1.37 Å
   C: 3 H at 1.09 Å, 1 N at 1.49 Å
   S: 0 to 1 H at 1.35–1.37 Å, 0 to 2 O at 1.48–1.72 Å, 0 to 1 Co at 2.07–2.20 Å
   N: 4 C at 1.49 Å
   O: 0 to 2 H at 0.97–1.00 Å, 0 to 1 O at 1.45–1.47 Å, 0 to 1 S at 1.48–1.72 Å, 0 to 1 Co at 1.78–1.84 Å
3) P2_1/c, 567.8 Å³ per formula unit, relative energy 164.3 kcal/mol; a = 8.981 Å, b = 11.012 Å, c = 13.826 Å, β = 123.9 °
   Co: 2 O at 1.94 Å, 2 S at 2.17 Å
   H: 0 to 1 C at 1.09 Å, 0 to 1 O at 0.97–1.05 Å
   C: 3 H at 1.09 Å, 1 N at 1.49 Å
   S: 1 to 3 O at 1.47–1.62 Å, 0 to 1 Co at 2.17 Å
   N: 4 C at 1.49 Å
   O: 0 to 1 S at 1.47–1.62 Å, 0 to 2 H at 0.97–1.05 Å, 0 to 1 Co at 1.94 Å
4) P2_1/c, 569.1 Å³ per formula unit, relative energy 247.7 kcal/mol; a = 9.412 Å, b = 10.821 Å, c = 14.369 Å, β = 128.9 °
   Co: 2 S at 2.23 Å, 2 O at 2.23 Å
   H: 0 to 1 C at 1.08 Å, 0 to 1 O at 0.98–1.02 Å
   C: 3 H at 1.08 Å, 1 N at 1.48 Å
   S: 0 to 3 O at 1.47–1.60 Å, 0 to 1 Co at 2.23 Å
   N: 4 C at 1.48 Å
   O: 0 to 1 H at 0.98–1.02 Å, 0 to 1 S at 1.47–1.60 Å, 0 to 1 O at 1.45 Å, 0 to 1 Co at 2.23 Å

* * *

Polymorphs of Mg14CoC (±10 kJ/mol)

a) P1, 337.3 Å³ per formula unit, relative energy 0.0 kJ/mol; a = 6.194 Å, b = 6.196 Å, c = 10.307 Å, α = 81.1 °, β = 81.1 °, γ = 60.1 °
   Mg: 9 to 12 Mg at 2.98–3.31 Å, 0 to 2 Co at 2.90–3.15 Å, 0 to 1 C at 2.16–2.18 Å
   Co: 12 Mg at 2.90–3.15 Å
   C: 6 Mg at 2.16–2.18 Å
b) Amm2, 331.3 Å³ per formula unit, relative energy 19.1 kJ/mol; a = 8.581 Å, b = 7.789 Å, c = 9.914 Å
   Mg: 8 to 11 Mg at 2.87–3.39 Å, 0 to 1 C at 2.23–2.24 Å, 0 to 1 Co at 2.70–2.84 Å
   Co: 10 Mg at 2.70–2.84 Å
   C: 6 Mg at 2.23–2.24 Å

* * *

Polymorphs of Na3CoCPO7 (±7 meV/atom)

A) P2_1/m, 149.5 Å³ per formula unit, energy above the lowest 22 meV/atom
   Na: 5 to 6 O at 2.21–2.60 Å
   Co: 6 O at 2.00–2.47 Å
   P: 4 O at 1.52–1.55 Å
   C: 3 O at 1.27–1.29 Å
   O: 0 to 1 C at 1.27–1.29 Å, 2 to 3 Na at 2.21–2.60 Å, 0 to 1 Co at 2.00–2.47 Å, 0 to 1 P at 1.52–1.55 Å
B) P2_1/m, 148.3 Å³ per formula unit, energy above the lowest 0 meV/atom
   Na: 6 to 7 O at 2.28–2.78 Å
   Co: 6 O at 2.04–2.25 Å
   P: 4 O at 1.53–1.55 Å
   C: 3 O at 1.28 Å
   O: 0 to 1 C at 1.28 Å, 0 to 1 Co at 2.04–2.25 Å, 2 to 4 Na at 2.28–2.78 Å, 0 to 1 P at 1.53–1.55 Å